Relaxed crystal structures (computed, from a machine-learned potential, ±0.7 kcal/mol per atom)

Li4Ti5O12
Space group P-1 (No. 2), 42 atoms in the conventional cell
Cell: a = 5.200 Å, b = 9.291 Å, c = 9.757 Å, α = 73.40 °, β = 78.77 °, γ = 79.27 °
Li ×2 at 0.1255 0.4100 0.4050; neighbours 6 O at 2.03–2.31 Å
Li ×2 at 0.3310 0.5737 0.1135; neighbours 6 O at 2.04–2.34 Å
Li ×2 at 0.2698 0.9066 0.0217; neighbours 6 O at 2.05–2.22 Å
Li ×2 at 0.3107 0.7790 0.5536; neighbours 6 O at 2.07–2.31 Å
Ti ×2 at 0.2917 0.1023 0.2753; neighbours 4 O at 1.79–1.84 Å
Ti ×2 at 0.1584 0.0996 0.6752; neighbours 4 O at 1.79–1.85 Å
Ti ×2 at 0.1942 0.2577 0.9335; neighbours 6 O at 1.90–1.97 Å
Ti ×2 at 0.1380 0.5966 0.8492; neighbours 6 O at 1.84–2.15 Å
Ti ×2 at 0.4312 0.4112 0.6457; neighbours 6 O at 1.83–2.10 Å, 1 Ti at 2.88 Å
O ×2 at 0.0518 0.2623 0.3039; neighbours 2 Ti at 1.80–1.97 Å, 2 Li at 2.03–2.14 Å
O ×2 at 0.2364 0.4226 0.0123; neighbours 3 Ti at 1.96–2.15 Å, 2 Li at 2.10–2.34 Å
O ×2 at 0.3505 0.1004 0.0891; neighbours 2 Ti at 1.79–1.97 Å, 2 Li at 2.06–2.22 Å
O ×2 at 0.1031 0.0986 0.8622; neighbours 2 Ti at 1.79–1.97 Å, 2 Li at 2.05–2.17 Å
O ×2 at 0.0611 0.4244 0.7776; neighbours 3 Ti at 1.96–2.10 Å, 2 Li at 2.11–2.24 Å
O ×2 at 0.1432 0.9305 0.3784; neighbours 2 Ti at 1.84 Å, 1 Li at 2.10 Å
O ×2 at 0.3130 0.2607 0.5677; neighbours 2 Ti at 1.79–2.00 Å, 2 Li at 2.06–2.11 Å
O ×2 at 0.2635 0.5691 0.4841; neighbours 2 Ti at 1.83–2.03 Å, 3 Li at 2.10–2.31 Å
O ×2 at 0.6070 0.0715 0.3441; neighbours 2 Ti at 1.83 Å, 1 Li at 2.07 Å
O ×2 at 0.1582 0.7310 0.9522; neighbours 2 Ti at 1.84–1.95 Å, 2 Li at 2.04–2.14 Å
O ×2 at 0.5418 0.4234 0.2695; neighbours 2 Ti at 1.85–1.98 Å, 3 Li at 2.08–2.31 Å
O ×2 at 0.4718 0.7310 0.1859; neighbours 2 Ti at 1.88–1.90 Å, 2 Li at 2.09–2.20 Å
Volume 219.4 Å³ per formula unit, formation energy -1455 kcal/mol

Li6Ti2O7
Space group P4_2/mnm (No. 136), 30 atoms in the conventional cell
Cell: a = 9.923 Å, c = 2.916 Å
Li ×8 at 0.8015 0.6087 0.0000; neighbours 5 O at 2.00–2.23 Å
Li ×4 at 0.5864 0.5864 0.5000; neighbours 5 O at 1.87–2.07 Å
Ti ×4 at 0.3483 0.6517 0.0000; neighbours 6 O at 1.80–2.13 Å
O ×2 at 0.5000 0.5000 0.0000; neighbours 4 Li at 1.90 Å, 2 Ti at 2.13 Å
O ×8 at 0.2570 0.5515 0.5000; neighbours 2 Ti at 1.98 Å, 4 Li at 2.07–2.23 Å
O ×4 at 0.7198 0.7198 0.5000; neighbours 1 Ti at 1.80 Å, 5 Li at 1.87–2.00 Å
Volume 143.6 Å³ per formula unit, formation energy -917 kcal/mol

Li7Ti11O24
Space group P-1 (No. 2), 42 atoms in the conventional cell
Cell: a = 5.900 Å, b = 8.341 Å, c = 10.208 Å, α = 113.91 °, β = 106.73 °, γ = 90.13 °
Li ×2 at 0.9159 0.7937 0.8318; neighbours 4 O at 1.95–2.00 Å
Li ×2 at 0.2489 0.1227 0.4985; neighbours 4 O at 1.98–2.00 Å
Li ×2 at 0.4180 0.5386 0.8348; neighbours 4 O at 1.97–2.00 Å
Li ×1 at 0.5000 0.0000 0.0000; neighbours 6 O at 2.09–2.12 Å
Ti ×2 at 0.6438 0.1665 0.3242; neighbours 6 O at 1.83–2.10 Å
Ti ×2 at 0.8431 0.3302 0.6649; neighbours 6 O at 1.93–2.00 Å
Ti ×2 at 0.8358 0.8501 0.1667; neighbours 6 O at 1.83–2.12 Å
Ti ×2 at 0.3387 0.8241 0.1554; neighbours 6 O at 1.85–2.11 Å
Ti ×1 at 0.0000 0.5000 0.0000; neighbours 6 O at 1.99–2.05 Å
Ti ×1 at 0.0000 0.5000 0.5000; neighbours 6 O at 1.99–2.01 Å
Ti ×1 at 0.5000 0.5000 0.5000; neighbours 6 O at 1.98–2.03 Å
O ×2 at 0.3212 0.5912 0.6536; neighbours 3 Ti at 1.94–2.03 Å, 1 Li at 2.00 Å
O ×2 at 0.8213 0.5599 0.6512; neighbours 3 Ti at 1.98–2.01 Å, 1 Li at 2.00 Å
O ×2 at 0.9723 0.2604 0.4992; neighbours 3 Ti at 1.93–2.10 Å, 1 Li at 2.00 Å
O ×2 at 0.5285 0.2601 0.5015; neighbours 3 Ti at 1.98–2.01 Å, 1 Li at 1.99 Å
O ×2 at 0.8208 0.0737 0.1776; neighbours 2 Ti at 1.83–1.97 Å, 2 Li at 1.95–2.09 Å
O ×2 at 0.3537 0.0701 0.1774; neighbours 2 Ti at 1.83–1.97 Å, 2 Li at 1.96–2.10 Å
O ×2 at 0.6587 0.9208 0.3153; neighbours 3 Ti at 1.98–2.02 Å, 1 Li at 2.00 Å
O ×2 at 0.5150 0.7592 0.0232; neighbours 2 Ti at 1.85–1.95 Å, 2 Li at 1.98–2.12 Å
O ×2 at 0.8440 0.1057 0.6839; neighbours 3 Ti at 1.96–2.11 Å, 1 Li at 1.98 Å
O ×2 at 0.0086 0.7548 0.0187; neighbours 3 Ti at 1.96–2.05 Å, 1 Li at 1.99 Å
O ×2 at 0.3129 0.6010 0.1734; neighbours 3 Ti at 1.95–2.04 Å, 1 Li at 1.97 Å
O ×2 at 0.8625 0.5973 0.1684; neighbours 3 Ti at 1.93–2.12 Å, 1 Li at 1.99 Å
Volume 435.7 Å³ per formula unit, formation energy -2967 kcal/mol

LiTi4O8
Space group R-3m (No. 166), 39 atoms in the conventional cell
Cell: a = 5.914 Å, c = 14.302 Å
Li ×3 at 0.6667 0.3333 0.8333; neighbours 6 O at 2.18 Å
Ti ×9 at 0.8333 0.1667 0.1667; neighbours 6 O at 1.97 Å
Ti ×3 at 0.0000 0.0000 0.0000; neighbours 6 O at 2.00 Å
O ×18 at 0.4835 0.5165 0.7564; neighbours 3 Ti at 1.97–2.00 Å, 1 Li at 2.18 Å
O ×6 at 0.6667 0.3333 0.5684; neighbours 3 Ti at 1.97 Å
Volume 144.4 Å³ per formula unit, formation energy -912 kcal/mol

Li3Ti6O13
Space group C2/m (No. 12), 44 atoms in the conventional cell
Cell: a = 11.914 Å, b = 3.926 Å, c = 10.336 Å, β = 100.69 °
Li ×4 at 0.0697 0.0000 0.4151; neighbours 5 O at 1.95–2.07 Å
Li ×2 at 0.5000 0.5000 0.0000; neighbours 4 O at 1.96–2.03 Å
Ti ×4 at 0.2818 0.0000 0.6383; neighbours 6 O at 1.70–2.41 Å
Ti ×4 at 0.4023 0.0000 0.3616; neighbours 6 O at 1.71–2.32 Å
Ti ×4 at 0.3418 0.0000 0.0010; neighbours 6 O at 1.89–2.04 Å
O ×4 at 0.1067 0.0000 0.6070; neighbours 2 Li at 1.95–2.07 Å, 3 Ti at 2.00–2.05 Å
O ×4 at 0.1704 0.0000 0.0005; neighbours 3 Ti at 1.97–2.04 Å, 1 Li at 2.03 Å
O ×4 at 0.2389 0.0000 0.4015; neighbours 4 Ti at 2.01–2.41 Å, 1 Li at 2.05 Å
O ×4 at 0.3153 0.0000 0.8058; neighbours 2 Ti at 1.70–1.98 Å
O ×4 at 0.4322 0.0000 0.5903; neighbours 3 Ti at 1.94–2.32 Å, 2 Li at 1.96 Å
O ×4 at 0.3778 0.0000 0.1929; neighbours 2 Ti at 1.71–1.95 Å
O ×2 at 0.0000 0.5000 0.0000; neighbours 2 Ti at 1.89 Å, 2 Li at 1.96 Å
Volume 237.5 Å³ per formula unit, formation energy -1535 kcal/mol

Li7Ti5O12
Space group C2/m (No. 12), 48 atoms in the conventional cell
Cell: a = 5.050 Å, b = 8.715 Å, c = 9.807 Å, β = 99.98 °
Li ×4 at 0.2585 0.5000 0.7424; neighbours 6 O at 2.04–2.19 Å
Li ×8 at 0.2520 0.3369 0.2536; neighbours 6 O at 2.04–2.17 Å
Li ×2 at 0.0000 0.0000 0.5000; neighbours 6 O at 2.10 Å
Ti ×4 at 0.0000 0.6670 0.5000; neighbours 6 O at 1.95 Å
Ti ×2 at 0.0000 0.5000 0.0000; neighbours 6 O at 2.03–2.06 Å, 4 Ti at 2.87 Å
Ti ×4 at 0.0000 0.8435 0.0000; neighbours 6 O at 2.01–2.08 Å, 3 Ti at 2.73–2.87 Å
O ×4 at 0.1039 0.5000 0.3872; neighbours 2 Ti at 1.95 Å, 4 Li at 2.04–2.15 Å
O ×8 at 0.8593 0.8218 0.6126; neighbours 2 Ti at 1.95 Å, 4 Li at 2.05–2.17 Å
O ×8 at 0.1301 0.3326 0.8840; neighbours 3 Ti at 2.01–2.08 Å, 3 Li at 2.15–2.19 Å
O ×4 at 0.6298 0.5000 0.8723; neighbours 3 Ti at 2.04–2.06 Å, 3 Li at 2.04–2.08 Å
Volume 212.5 Å³ per formula unit, formation energy -1588 kcal/mol